## Crystal structures of Na5InO4 (calculated, ±6 kJ/mol)

1) Pbca, 149.8 Å³ per formula unit, energy above the lowest 0.0 kJ/mol
   Na: 4 O at 2.27–2.50 Å
   In: 4 O at 2.06–2.09 Å
   O: 1 In at 2.06–2.09 Å, 5 Na at 2.27–2.50 Å

2) Pmmn, 151.2 Å³ per formula unit, energy above the lowest 4.3 kJ/mol
   Na: 4 O at 2.29–2.48 Å
   In: 4 O at 2.06–2.08 Å
   O: 1 In at 2.06–2.08 Å, 5 Na at 2.29–2.48 Å

## Crystal structures of Na5LaO4

A) Pmmn, 169.7 Å³ per formula unit, energy above the lowest 35.4 kJ/mol; a = 7.589 Å, b = 8.038 Å, c = 5.562 Å
   Na: 4 O at 2.27–2.72 Å
   La: 4 O at 2.24–2.30 Å
   O: 1 La at 2.24–2.30 Å, 5 Na at 2.27–2.72 Å
B) P4_2/nmc, 157.8 Å³ per formula unit, energy above the lowest 0.3 kJ/mol; a = 15.139 Å, c = 5.510 Å
   Na: 4 O at 2.24–2.49 Å
   La: 4 O at 2.29–2.38 Å
   O: 4 to 6 Na at 2.24–2.49 Å, 1 La at 2.29–2.38 Å
C) Pbca, 164.3 Å³ per formula unit, energy above the lowest 0.0 kJ/mol; a = 10.869 Å, b = 10.965 Å, c = 11.029 Å
   Na: 4 O at 2.28–2.53 Å
   La: 4 O at 2.26–2.31 Å
   O: 5 Na at 2.28–2.53 Å, 1 La at 2.26–2.31 Å

## Crystal structures of Na5Li3V8O24 (±6 kcal/mol)

a) C2, 507.9 Å³ per formula unit, energy above the lowest 0.6 kcal/mol
   Na: 6 to 7 O at 2.25–3.04 Å
   Li: 6 O at 2.11–2.25 Å
   V: 4 O at 1.63–1.80 Å
   O: 1 to 2 V at 1.63–1.80 Å, 0 to 2 Li at 2.11–2.25 Å, 1 to 2 Na at 2.25–3.04 Å
b) P1, 508.1 Å³ per formula unit, energy above the lowest 0.0 kcal/mol
   Na: 6 O at 2.24–2.63 Å
   Li: 6 O at 2.07–2.26 Å
   V: 4 O at 1.63–1.81 Å
   O: 1 to 2 V at 1.63–1.81 Å, 1 to 2 Na at 2.24–2.63 Å, 0 to 2 Li at 2.07–2.26 Å